## Crystal structure (calculated, machine-learned potential, ±0.04 eV per atom)

### U3W2O17F2
Space group C2/m (No. 12), 96 atoms in the conventional cell
Cell: a = 13.735 Å, b = 17.013 Å, c = 9.785 Å, β = 125.57 °
U ×8 at 0.5482 0.7478 0.8446
U ×4 at 0.1698 0.0000 0.6204
W ×8 at 0.2368 0.7683 0.6518
O ×8 at 0.3774 0.7423 0.8613
O ×8 at 0.6226 0.2432 0.6743
O ×8 at 0.6432 0.2485 0.4144
O ×8 at 0.7598 0.1332 0.6846
O ×8 at 0.5438 0.8514 0.8555
O ×8 at 0.2441 0.8711 0.6640
O ×8 at 0.5492 0.6445 0.8315
O ×4 at 0.1623 0.0000 0.4341
O ×4 at 0.4118 0.0000 0.8128
O ×4 at 0.1931 0.0000 0.8170
F ×4 at 0.5000 0.4247 0.5000
F ×4 at 0.7500 0.7500 0.0000
Volume 464.9 Å³ per formula unit, formation energy -52.40 eV per formula unit